Crystal structures (calculated, ±0.05 eV/atom)

Ti3MoAs4
Space group P-3m1 (No. 164), 8 atoms in the conventional cell
Cell: a = 3.436 Å, c = 13.128 Å
Ti ×1 at 0.0000 0.0000 0.5000; neighbours 6 As at 2.57 Å, 8 Ti at 3.27–3.44 Å
Ti ×2 at 0.0000 0.0000 0.2510; neighbours 6 As at 2.57–2.59 Å, 7 Ti at 3.27–3.44 Å, 1 Mo at 3.30 Å
Mo ×1 at 0.0000 0.0000 0.0000; neighbours 6 As at 2.57 Å, 2 Ti at 3.30 Å, 6 Mo at 3.44 Å
As ×2 at 0.3333 0.6667 0.8753; neighbours 3 Mo at 2.57 Å, 3 Ti at 2.59 Å
As ×2 at 0.3333 0.6667 0.3753; neighbours 6 Ti at 2.57 Å
Volume 134.2 Å³ per formula unit, formation energy -0.794 eV/atom

U2AsPNO19
Space group P1 (No. 1), 24 atoms in the conventional cell
Cell: a = 7.002 Å, b = 7.026 Å, c = 8.028 Å, α = 88.80 °, β = 84.94 °, γ = 89.84 °
U ×1 at 0.0929 0.9736 0.9809; neighbours 6 O at 1.78–2.32 Å
U ×1 at 0.5677 0.4554 0.2190; neighbours 6 O at 1.80–2.28 Å
As ×1 at 0.0858 0.4646 0.1025; neighbours 4 O at 1.66–1.68 Å
P ×1 at 0.5784 0.9618 0.1085; neighbours 4 O at 1.52–1.58 Å
N ×1 at 0.4133 0.4080 0.7304; neighbours 2 O at 1.11 Å
O ×1 at 0.5776 0.4539 0.9934; neighbours 1 U at 1.81 Å
O ×1 at 0.7747 0.9902 0.9968; neighbours 1 P at 1.58 Å, 1 U at 2.22 Å
O ×1 at 0.1404 0.2905 0.9652; neighbours 1 As at 1.68 Å, 1 U at 2.25 Å
O ×1 at 0.4228 0.9517 0.9859; neighbours 1 P at 1.53 Å, 1 U at 2.32 Å
O ×1 at 0.2515 0.4864 0.2375; neighbours 1 As at 1.67 Å, 1 U at 2.22 Å
O ×1 at 0.1388 0.9779 0.7583; neighbours 1 U at 1.79 Å
O ×1 at 0.0744 0.6631 0.9825; neighbours 1 As at 1.68 Å, 1 U at 2.19 Å
O ×1 at 0.8810 0.4220 0.2168; neighbours 1 As at 1.66 Å, 1 U at 2.20 Å
O ×1 at 0.0707 0.9765 0.2031; neighbours 1 U at 1.78 Å
O ×1 at 0.5488 0.1317 0.2215; neighbours 1 P at 1.52 Å, 1 U at 2.28 Å
O ×1 at 0.5937 0.7782 0.2090; neighbours 1 P at 1.52 Å, 1 U at 2.28 Å
O ×1 at 0.5544 0.4546 0.4439; neighbours 1 U at 1.80 Å
O ×1 at 0.4515 0.2541 0.7240; neighbours 1 N at 1.11 Å
O ×1 at 0.0514 0.3530 0.6035; neighbours 1 O at 1.27 Å
O ×1 at 0.0608 0.6549 0.5457; neighbours 1 O at 1.26 Å
O ×1 at 0.3736 0.5614 0.7369; neighbours 1 N at 1.11 Å
O ×1 at 0.7515 0.9973 0.5546; neighbours 1 O at 1.21 Å
O ×1 at 0.6559 0.8618 0.6041; neighbours 1 O at 1.21 Å
O ×1 at 0.9645 0.5031 0.5607; neighbours 2 O at 1.26 Å
Volume 393.3 Å³ per formula unit, formation energy -1.538 eV/atom

Th2AsNO
Space group P3m1 (No. 156), 5 atoms in the conventional cell
Cell: a = 4.029 Å, c = 6.951 Å
Th ×1 at 0.3333 0.6667 0.7175; neighbours 1 N at 2.34 Å, 3 O at 2.41 Å, 3 As at 3.01 Å
Th ×1 at 0.6667 0.3333 0.2806; neighbours 1 O at 2.42 Å, 3 N at 2.43 Å, 3 As at 3.07 Å
As ×1 at 0.0000 0.0000 0.9922; neighbours 6 Th at 3.01–3.07 Å
N ×1 at 0.3333 0.6667 0.3810; neighbours 4 Th at 2.34–2.43 Å
O ×1 at 0.6667 0.3333 0.6288; neighbours 4 Th at 2.41 Å
Volume 97.7 Å³ per formula unit, formation energy -2.479 eV/atom
Same arrangement of atoms: NaCuMnSe2, NaCuFeS2, NaCuFeSe2, Th2PNO

V2As3N2O17
Space group P-1 (No. 2), 48 atoms in the conventional cell
Cell: a = 8.558 Å, b = 9.029 Å, c = 10.476 Å, α = 102.08 °, β = 99.27 °, γ = 110.52 °
V ×2 at 0.4676 0.2748 0.6551; neighbours 6 O at 1.58–2.20 Å
V ×2 at 0.5849 0.2266 0.3681; neighbours 6 O at 1.59–2.22 Å
As ×2 at 0.2742 0.3890 0.3896; neighbours 4 O at 1.63–1.77 Å
As ×2 at 0.2162 0.4863 0.6944; neighbours 3 O at 1.71–1.91 Å
As ×2 at 0.7260 0.0713 0.5995; neighbours 4 O at 1.63–1.75 Å
N ×2 at 0.4437 0.0094 0.9766; neighbours 1 N at 1.09 Å
N ×2 at 0.9348 0.9940 0.3091; neighbours 1 O at 1.08 Å
O ×2 at 0.9253 0.1812 0.6856; neighbours 1 As at 1.63 Å
O ×2 at 0.8541 0.9456 0.2075; neighbours 1 N at 1.08 Å
O ×2 at 0.0954 0.2361 0.2990; neighbours 1 As at 1.63 Å
O ×2 at 0.7341 0.5353 0.0106; neighbours 1 O at 1.21 Å
O ×2 at 0.1067 0.7397 0.9944; neighbours 1 O at 1.21 Å
O ×2 at 0.4249 0.3303 0.4611; neighbours 1 As at 1.69 Å, 2 V at 2.16–2.20 Å
O ×2 at 0.3803 0.8068 0.4461; neighbours 1 As at 1.75 Å, 2 V at 2.02–2.04 Å
O ×2 at 0.3532 0.5184 0.2972; neighbours 1 As at 1.70 Å, 1 V at 1.86 Å
O ×2 at 0.2312 0.5159 0.5210; neighbours 2 As at 1.77–1.91 Å, 1 V at 2.22 Å
O ×2 at 0.4235 0.6600 0.7516; neighbours 1 V at 1.79 Å, 1 As at 1.81 Å
O ×2 at 0.7073 0.6653 0.3066; neighbours 1 As at 1.71 Å, 1 V at 1.83 Å
O ×2 at 0.6029 0.9688 0.6930; neighbours 1 As at 1.72 Å, 1 V at 1.82 Å
O ×2 at 0.7096 0.9372 0.4547; neighbours 1 As at 1.68 Å, 1 V at 1.94 Å
O ×2 at 0.4838 0.7738 0.2123; neighbours 1 V at 1.58 Å
O ×2 at 0.2572 0.8186 0.6586; neighbours 1 V at 1.59 Å
O ×2 at 0.6719 0.6322 0.9914; neighbours 1 O at 1.21 Å
O ×2 at 0.0677 0.8569 0.0159; neighbours 1 O at 1.21 Å
Volume 358.3 Å³ per formula unit, formation energy -1.169 eV/atom